# Crystal structures (computed, ±0.05 eV per atom)

Yb2InSn
Space group Fm-3m (No. 225), 16 atoms in the conventional cell
Cell: a = 7.582 Å
Yb ×8 at 0.7500 0.2500 0.2500
In ×4 at 0.0000 0.5000 0.5000
Sn ×4 at 0.5000 0.0000 0.0000
Volume 109.0 Å³ per formula unit, formation energy -2.40 eV per formula unit

Sr11In7
Space group Fm-3m (No. 225), 144 atoms in the conventional cell
Cell: a = 17.651 Å
Sr ×48 at 0.6677 0.8323 0.0000
Sr ×32 at 0.6292 0.8708 0.3708
Sr ×4 at 0.5000 0.5000 0.0000
Sr ×4 at 0.5000 0.0000 0.0000
In ×24 at 0.5000 0.0000 0.2800
In ×32 at 0.6899 0.8101 0.1899
Volume 687.4 Å³ per formula unit, formation energy -7.25 eV per formula unit

SrIn3
Space group Pm-3m (No. 221), 4 atoms in the conventional cell
Cell: a = 4.775 Å
Sr ×1 at 0.0000 0.0000 0.0000
In ×3 at 0.0000 0.5000 0.5000
Volume 108.9 Å³ per formula unit, formation energy -1.40 eV per formula unit

Sr5In3
Space group I4/mcm (No. 140), 32 atoms in the conventional cell
Cell: a = 8.702 Å, c = 16.338 Å
Sr ×16 at 0.6764 0.1764 0.3546
Sr ×4 at 0.5000 0.5000 0.0000
In ×8 at 0.1143 0.3857 0.0000
In ×4 at 0.5000 0.5000 0.2500
Volume 309.3 Å³ per formula unit, formation energy -3.11 eV per formula unit

Sr3In
Space group Fm-3m (No. 225), 16 atoms in the conventional cell
Cell: a = 8.552 Å
Sr ×8 at 0.2500 0.2500 0.7500
Sr ×4 at 0.5000 0.0000 0.0000
In ×4 at 0.0000 0.5000 0.5000
Volume 156.4 Å³ per formula unit, formation energy -0.59 eV per formula unit

Sr3In11
Space group Immm (No. 71), 28 atoms in the conventional cell
Cell: a = 4.848 Å, b = 11.208 Å, c = 14.093 Å
Sr ×4 at 0.5000 0.5000 0.6887
Sr ×2 at 0.0000 0.0000 0.5000
In ×8 at 0.0000 0.7251 0.3530
In ×8 at 0.0000 0.3737 0.1584
In ×4 at 0.5000 0.6967 0.5000
In ×2 at 0.0000 0.5000 0.5000
Volume 382.9 Å³ per formula unit, formation energy -5.27 eV per formula unit

SrIn2Te4
Space group Cccm (No. 66), 28 atoms in the conventional cell
Cell: a = 7.123 Å, b = 11.624 Å, c = 11.714 Å
Sr ×4 at 0.5000 0.0000 0.7500
In ×8 at 0.4974 0.2656 0.0000
Te ×8 at 0.7278 0.0667 0.0000
Te ×8 at 0.2500 0.7500 0.6847
Volume 242.5 Å³ per formula unit, formation energy -6.17 eV per formula unit

SrZnIn3
Space group I4mm (No. 107), 10 atoms in the conventional cell
Cell: a = 4.575 Å, c = 11.996 Å
Sr ×2 at 0.0000 0.0000 0.0051
Zn ×2 at 0.5000 0.5000 0.1130
In ×4 at 0.0000 0.5000 0.2426
In ×2 at 0.0000 0.0000 0.3968
Volume 125.5 Å³ per formula unit, formation energy -1.91 eV per formula unit